ULI6 (P-31c), L = Ge, Sn and Pb (computed, ±4 kJ/mol per atom)

UGeI6: a 7.281 Å; c 13.524 Å; volume per formula unit 310.4 Å³; L–I distance 2.98 Å; formation energy from the elements -589 kJ/mol. USnI6: a 7.428 Å; c 13.805 Å; volume per formula unit 329.8 Å³; L–I distance 3.14 Å; formation energy from the elements -663 kJ/mol. UPbI6: a 7.478 Å; c 13.852 Å; volume per formula unit 335.5 Å³; L–I distance 3.19 Å; formation energy from the elements -689 kJ/mol.